# Crystal structure (computed, ±3 kJ/mol per atom)

### SnO2
Space group Pa-3 (No. 205), 12 atoms in the conventional cell
Cell: a = 5.061 Å
Sn ×4 at 0.0000 0.5000 0.5000; neighbours 6 O at 2.07 Å
O ×8 at 0.3402 0.1598 0.8402; neighbours 3 Sn at 2.07 Å
Volume 32.4 Å³ per formula unit, formation energy -551 kJ/mol


# Crystal structures (±0.03 eV/atom)

MgCd4Tc4O12
Space group Pm (No. 6), 21 atoms in the conventional cell
Cell: a = 5.456 Å, b = 7.846 Å, c = 5.587 Å, β = 91.73 °
Mg ×1 at 0.6488 0.5000 0.2785; neighbours 6 O at 1.97–2.30 Å
Cd ×1 at 0.3341 0.5000 0.5869; neighbours 4 O at 2.08–2.30 Å, 1 Cd at 2.83 Å
Cd ×1 at 0.0730 0.5000 0.0170; neighbours 5 O at 2.26–2.55 Å, 1 Cd at 2.83 Å
Cd ×1 at 0.4679 0.0000 0.4794; neighbours 4 O at 2.23–2.25 Å
Cd ×1 at 0.9769 0.0000 0.9817; neighbours 4 O at 2.27–2.40 Å
Tc ×2 at 0.5149 0.7637 0.9781; neighbours 6 O at 1.96–2.13 Å
Tc ×2 at 0.9956 0.2405 0.4905; neighbours 6 O at 2.00–2.23 Å
O ×2 at 0.8269 0.7027 0.1688; neighbours 1 Mg at 1.97 Å, 2 Tc at 2.04 Å, 1 Cd at 2.26 Å
O ×2 at 0.3316 0.3083 0.2945; neighbours 2 Tc at 2.13–2.23 Å, 2 Cd at 2.22–2.55 Å, 1 Mg at 2.30 Å
O ×2 at 0.1957 0.2055 0.7995; neighbours 2 Tc at 2.00–2.03 Å, 1 Cd at 2.27 Å
O ×2 at 0.7023 0.8151 0.6836; neighbours 2 Tc at 2.00 Å, 1 Cd at 2.23 Å
O ×1 at 0.9117 0.5000 0.5671; neighbours 1 Mg at 2.13 Å, 2 Tc at 2.13 Å, 1 Cd at 2.30 Å
O ×1 at 0.4898 0.5000 0.9305; neighbours 2 Cd at 2.08–2.34 Å, 2 Tc at 2.09 Å, 1 Mg at 2.10 Å
O ×1 at 0.0641 0.0000 0.3825; neighbours 2 Tc at 2.02 Å, 2 Cd at 2.25–2.27 Å
O ×1 at 0.5545 0.0000 0.0892; neighbours 2 Tc at 1.96 Å, 2 Cd at 2.24–2.40 Å
Volume 239.0 Å³ per formula unit, formation energy -1.316 eV/atom

CsCuVF6
Space group C2/m (No. 12), 36 atoms in the conventional cell
Cell: a = 12.517 Å, b = 7.073 Å, c = 7.502 Å, β = 123.41 °
Cs ×4 at 0.3783 0.0000 0.1325; neighbours 18 F at 3.07–3.90 Å
V ×2 at 0.0000 0.0000 0.5000; neighbours 6 F at 1.90–1.96 Å
V ×2 at 0.5000 0.5000 0.0000; neighbours 6 F at 1.90–1.99 Å
Cu ×4 at 0.2500 0.2500 0.5000; neighbours 6 F at 1.89–2.19 Å
F ×4 at 0.4414 0.5000 0.1981; neighbours 2 V at 1.96–1.99 Å, 3 Cs at 3.35–3.60 Å
F ×4 at 0.3149 0.0000 0.5630; neighbours 2 Cu at 1.89 Å, 3 Cs at 3.21–3.89 Å
F ×8 at 0.6234 0.3084 0.1579; neighbours 1 V at 1.90 Å, 1 Cu at 2.19 Å, 3 Cs at 3.07–3.68 Å
F ×8 at 0.1222 0.1937 0.5669; neighbours 1 V at 1.90 Å, 1 Cu at 1.96 Å, 3 Cs at 3.13–3.90 Å
Volume 138.6 Å³ per formula unit, formation energy -2.783 eV/atom

Fe2C2O7
Space group P2_1/c (No. 14), 44 atoms in the conventional cell
Cell: a = 7.559 Å, b = 7.567 Å, c = 10.473 Å, β = 100.38 °
Fe ×4 at 0.7226 0.5629 0.1238; neighbours 5 O at 1.77–2.21 Å
Fe ×4 at 0.1462 0.6598 0.6091; neighbours 5 O at 1.78–2.26 Å
C ×4 at 0.7611 0.8785 0.0620; neighbours 3 O at 1.26–1.33 Å
C ×4 at 0.3492 0.9203 0.6247; neighbours 3 O at 1.27–1.31 Å
O ×4 at 0.6283 0.8100 0.1016; neighbours 1 C at 1.26 Å, 1 Fe at 2.00 Å
O ×4 at 0.8657 0.5049 0.2711; neighbours 2 Fe at 1.77 Å
O ×4 at 0.7707 0.4103 0.9826; neighbours 1 C at 1.31 Å, 2 Fe at 1.96–2.26 Å
O ×4 at 0.8960 0.7672 0.0599; neighbours 1 C at 1.33 Å, 2 Fe at 1.95–2.21 Å
O ×4 at 0.3225 0.8164 0.7142; neighbours 1 C at 1.27 Å, 1 Fe at 1.97 Å
O ×4 at 0.2314 0.5372 0.4721; neighbours 1 C at 1.26 Å, 1 Fe at 1.91 Å
O ×4 at 0.5192 0.5255 0.8677; neighbours 1 C at 1.27 Å, 1 Fe at 1.96 Å
Volume 147.3 Å³ per formula unit, formation energy -1.457 eV/atom

RbAu3Sb2S5
Space group Pnnm (No. 58), 88 atoms in the conventional cell
Cell: a = 12.429 Å, b = 25.874 Å, c = 6.939 Å
Rb ×4 at 0.3222 0.9853 0.0000; neighbours 10 S at 3.26–4.22 Å
Rb ×4 at 0.8378 0.9339 0.5000; neighbours 10 S at 3.31–3.66 Å
Sb ×4 at 0.9680 0.6239 0.0000; neighbours 4 S at 2.48–2.89 Å
Sb ×4 at 0.9331 0.3451 0.5000; neighbours 3 S at 2.47–2.56 Å
Sb ×4 at 0.9510 0.1160 0.0000; neighbours 3 S at 2.41–2.47 Å
Sb ×4 at 0.1836 0.8961 0.5000; neighbours 3 S at 2.45 Å
Au ×4 at 0.1936 0.1792 0.0000; neighbours 2 S at 2.29 Å
Au ×8 at 0.0143 0.7682 0.7508; neighbours 2 S at 2.31 Å
Au ×8 at 0.1881 0.3053 0.2578; neighbours 2 S at 2.30 Å
Au ×4 at 0.2298 0.2099 0.5000; neighbours 2 S at 2.30 Å
S ×8 at 0.0905 0.5883 0.2491; neighbours 2 Sb at 2.47 Å, 3 Rb at 3.36–4.22 Å
S ×4 at 0.9139 0.2798 0.0000; neighbours 3 Au at 2.30 Å, 1 Sb at 2.89 Å
S ×4 at 0.1395 0.0941 0.0000; neighbours 1 Au at 2.30 Å, 1 Sb at 2.41 Å, 3 Rb at 3.56–3.62 Å
S ×8 at 0.5942 0.5515 0.2493; neighbours 2 Sb at 2.46 Å, 3 Rb at 3.46–3.65 Å
S ×4 at 0.7614 0.2385 0.5000; neighbours 3 Au at 2.29–2.31 Å
S ×4 at 0.6594 0.0464 0.5000; neighbours 2 Sb at 2.45–2.56 Å, 3 Rb at 3.57–3.66 Å
S ×4 at 0.1362 0.3608 0.5000; neighbours 2 Au at 2.30 Å, 1 Sb at 2.56 Å, 1 Rb at 3.26 Å
S ×4 at 0.9474 0.8174 0.5000; neighbours 3 Au at 2.31 Å, 1 Rb at 3.31 Å
Volume 278.9 Å³ per formula unit, formation energy -0.382 eV/atom